Crystal structures (computed, ±5 kJ/mol per atom)

Li8FeO4F2
Space group P-1 (No. 2), 15 atoms in the conventional cell
Cell: a = 5.236 Å, b = 5.253 Å, c = 6.000 Å, α = 92.04 °, β = 103.36 °, γ = 114.14 °
Li ×2 at 0.2812 0.4861 0.3444; neighbours 2 F at 1.87–1.94 Å, 2 O at 1.91–1.96 Å
Li ×2 at 0.0371 0.1960 0.6121; neighbours 3 O at 1.90–1.93 Å, 1 F at 1.96 Å
Li ×2 at 0.4506 0.9456 0.7164; neighbours 2 O at 1.85–1.87 Å, 1 F at 1.93 Å
Li ×2 at 0.8324 0.3995 0.1061; neighbours 3 O at 1.91–1.96 Å, 1 F at 1.98 Å
Fe ×1 at 0.0000 0.0000 0.0000; neighbours 4 O at 1.95–2.10 Å
O ×2 at 0.9294 0.1309 0.2786; neighbours 5 Li at 1.87–1.96 Å, 1 Fe at 1.95 Å
O ×2 at 0.1816 0.7580 0.1910; neighbours 5 Li at 1.85–1.96 Å, 1 Fe at 2.10 Å
F ×2 at 0.3865 0.5552 0.6792; neighbours 5 Li at 1.87–1.98 Å
Volume 145.0 Å³ per formula unit, formation energy -3220 kJ/mol

ErScS3
Space group Pnma (No. 62), 20 atoms in the conventional cell
Cell: a = 6.940 Å, b = 9.427 Å, c = 6.312 Å
Er ×4 at 0.6010 0.2500 0.9595; neighbours 8 S at 2.69–3.37 Å
Sc ×4 at 0.5000 0.0000 0.5000; neighbours 6 S at 2.51–2.56 Å
S ×8 at 0.8166 0.4280 0.6744; neighbours 2 Sc at 2.51–2.55 Å, 3 Er at 2.73–3.37 Å
S ×4 at 0.5504 0.7500 0.6473; neighbours 2 Sc at 2.56 Å, 2 Er at 2.69 Å
Volume 103.2 Å³ per formula unit, formation energy -1117 kJ/mol

Li7CoMn4O12
Space group P1 (No. 1), 24 atoms in the conventional cell
Cell: a = 4.918 Å, b = 4.991 Å, c = 8.674 Å, α = 104.55 °, β = 91.67 °, γ = 100.63 °
Li ×1 at 0.7227 0.5120 0.0894; neighbours 6 O at 2.03–2.21 Å
Li ×1 at 0.7462 0.4856 0.4104; neighbours 6 O at 2.00–2.16 Å
Li ×1 at 0.2665 0.4966 0.2494; neighbours 6 O at 2.00–2.21 Å
Li ×1 at 0.2759 0.4811 0.5646; neighbours 5 O at 1.95–2.11 Å
Li ×1 at 0.7393 0.5104 0.7598; neighbours 6 O at 2.04–2.42 Å
Li ×1 at 0.2353 0.5276 0.9400; neighbours 5 O at 1.95–2.09 Å
Li ×1 at 0.4977 0.0075 0.1715; neighbours 6 O at 2.00–2.11 Å
Mn ×1 at 0.9960 0.0202 0.0109; neighbours 6 O at 1.85–2.01 Å, 2 Mn at 2.79–2.81 Å
Mn ×1 at 0.0061 0.9900 0.3280; neighbours 6 O at 1.88–1.96 Å, 1 Mn at 2.79 Å
Mn ×1 at 0.0020 0.9906 0.6611; neighbours 6 O at 1.89–2.23 Å
Mn ×1 at 0.4985 0.0070 0.8396; neighbours 6 O at 1.88–2.22 Å, 1 Mn at 2.81 Å
Co ×1 at 0.5086 0.9857 0.4909; neighbours 6 O at 1.90–1.99 Å
O ×1 at 0.8613 0.2416 0.8838; neighbours 3 Mn at 1.91–2.23 Å, 3 Li at 2.07–2.16 Å
O ×1 at 0.8926 0.2233 0.2047; neighbours 2 Mn at 1.87–1.91 Å, 4 Li at 2.01–2.21 Å
O ×1 at 0.3430 0.2518 0.0411; neighbours 2 Mn at 1.85–2.12 Å, 4 Li at 1.95–2.08 Å
O ×1 at 0.3673 0.2150 0.3759; neighbours 1 Mn at 1.89 Å, 1 Co at 1.90 Å, 4 Li at 1.95–2.10 Å
O ×1 at 0.8831 0.2086 0.5254; neighbours 2 Mn at 1.94–1.96 Å, 1 Co at 1.94 Å, 3 Li at 2.09–2.42 Å
O ×1 at 0.3795 0.2045 0.6899; neighbours 2 Mn at 1.94 Å, 1 Co at 1.99 Å, 2 Li at 2.07 Å
O ×1 at 0.6434 0.7707 0.3048; neighbours 1 Mn at 1.89 Å, 1 Co at 1.91 Å, 4 Li at 2.00–2.08 Å
O ×1 at 0.6424 0.7600 0.6178; neighbours 2 Mn at 1.89–2.22 Å, 1 Co at 1.94 Å, 3 Li at 2.03–2.11 Å
O ×1 at 0.1455 0.7585 0.4448; neighbours 1 Co at 1.90 Å, 2 Mn at 1.92–2.16 Å, 3 Li at 2.04–2.14 Å
O ×1 at 0.1185 0.7892 0.8094; neighbours 3 Mn at 1.95–2.01 Å, 2 Li at 2.07 Å
O ×1 at 0.6306 0.7802 0.9566; neighbours 2 Mn at 1.88–1.94 Å, 4 Li at 2.04–2.11 Å
O ×1 at 0.0982 0.7821 0.1304; neighbours 2 Mn at 1.88 Å, 4 Li at 2.03–2.21 Å
Volume 201.9 Å³ per formula unit, formation energy -4881 kJ/mol

ZnSn3P4O14
Space group Pc (No. 7), 44 atoms in the conventional cell
Cell: a = 9.221 Å, b = 7.230 Å, c = 9.651 Å, β = 101.95 °
Zn ×2 at 0.5739 0.8251 0.0485; neighbours 4 O at 1.89–1.98 Å
Sn ×2 at 0.8192 0.7990 0.4444; neighbours 4 O at 2.10–2.85 Å
Sn ×2 at 0.2445 0.4346 0.0207; neighbours 4 O at 2.06–2.67 Å
Sn ×2 at 0.0060 0.7783 0.9767; neighbours 4 O at 2.10–2.94 Å
P ×2 at 0.4391 0.7126 0.2972; neighbours 4 O at 1.50–1.60 Å
P ×2 at 0.5555 0.2148 0.1993; neighbours 4 O at 1.49–1.60 Å
P ×2 at 0.1879 0.9358 0.3158; neighbours 4 O at 1.51–1.60 Å
P ×2 at 0.7867 0.5039 0.1921; neighbours 4 O at 1.51–1.58 Å
O ×2 at 0.1741 0.1312 0.3672; neighbours 1 P at 1.51 Å, 1 Sn at 2.15 Å
O ×2 at 0.7593 0.6845 0.1132; neighbours 1 P at 1.51 Å, 1 Zn at 1.98 Å, 1 Sn at 2.94 Å
O ×2 at 0.5783 0.1766 0.3538; neighbours 1 P at 1.49 Å, 1 Zn at 1.89 Å
O ×2 at 0.4247 0.7078 0.1372; neighbours 1 P at 1.52 Å, 1 Zn at 1.96 Å, 1 Sn at 2.67 Å
O ×2 at 0.3523 0.5550 0.3469; neighbours 1 P at 1.53 Å, 1 Sn at 2.12 Å
O ×2 at 0.6330 0.0715 0.1249; neighbours 1 P at 1.52 Å, 1 Zn at 1.96 Å, 1 Sn at 2.85 Å
O ×2 at 0.3617 0.9001 0.3332; neighbours 2 P at 1.60 Å
O ×2 at 0.6289 0.4115 0.1805; neighbours 2 P at 1.58–1.60 Å
O ×2 at 0.5967 0.2801 0.8766; neighbours 1 P at 1.50 Å, 1 Sn at 2.10 Å
O ×2 at 0.3945 0.7561 0.6254; neighbours 1 P at 1.52 Å, 1 Sn at 2.06 Å
O ×2 at 0.8568 0.4593 0.8471; neighbours 1 P at 1.52 Å, 2 Sn at 2.15–2.84 Å
O ×2 at 0.1171 0.0874 0.6610; neighbours 1 P at 1.51 Å, 1 Sn at 2.10 Å
O ×2 at 0.1298 0.2055 0.9084; neighbours 1 P at 1.53 Å, 1 Sn at 2.14 Å
O ×2 at 0.8800 0.6346 0.6298; neighbours 1 P at 1.52 Å, 1 Sn at 2.12 Å
Volume 314.7 Å³ per formula unit, formation energy -4604 kJ/mol

KIn2Ga2
Space group I4/mmm (No. 139), 10 atoms in the conventional cell
Cell: a = 4.602 Å, c = 11.646 Å
K ×2 at 0.5000 0.5000 0.5000; neighbours 8 Ga at 3.49 Å, 8 In at 3.71 Å, 4 K at 4.60 Å
In ×4 at 0.0000 0.5000 0.2500; neighbours 4 Ga at 2.83 Å, 4 In at 3.25 Å, 4 K at 3.71 Å
Ga ×4 at 0.0000 0.0000 0.3915; neighbours 1 Ga at 2.53 Å, 4 In at 2.83 Å, 4 K at 3.49 Å
Volume 123.3 Å³ per formula unit, formation energy -84 kJ/mol
Same arrangement of atoms: NdZn2Si2, DyCu2Si2, YPd2P2, NdMn2Ge2

Zr2MnFe3
Space group R-3m (No. 166), 18 atoms in the conventional cell
Cell: a = 4.979 Å, c = 12.394 Å
Zr ×6 at 0.0000 0.0000 0.8756; neighbours 3 Mn at 2.92 Å, 9 Fe at 2.93–2.96 Å, 4 Zr at 3.06–3.08 Å
Mn ×3 at 0.6667 0.3333 0.8333; neighbours 6 Fe at 2.52 Å, 6 Zr at 2.92 Å
Fe ×9 at 0.3333 0.1667 0.6667; neighbours 4 Fe at 2.49 Å, 2 Mn at 2.52 Å, 6 Zr at 2.93–2.96 Å
Volume 88.7 Å³ per formula unit, formation energy -144 kJ/mol
Same arrangement of atoms: Be3Ti2Ga, Y2Fe3Al, Y2Ru3Ni, Zr2Fe3Al

MgC
Space group Pm-3m (No. 221), 2 atoms in the conventional cell
Cell: a = 2.796 Å
Mg ×1 at 0.0000 0.0000 0.0000; neighbours 8 C at 2.42 Å, 6 Mg at 2.80 Å
C ×1 at 0.5000 0.5000 0.5000; neighbours 8 Mg at 2.42 Å
Volume 21.9 Å³ per formula unit, formation energy 225 kJ/mol
Same arrangement of atoms: NpAs, LiBe, ThBi, EuHg

W2SbO8
Space group P-1 (No. 2), 11 atoms in the conventional cell
Cell: a = 4.947 Å, b = 5.494 Å, c = 6.028 Å, α = 111.06 °, β = 90.65 °, γ = 104.39 °
Sb ×1 at 0.5000 0.0000 0.0000; neighbours 6 O at 2.07–2.12 Å
W ×2 at 0.2478 0.5321 0.2010; neighbours 6 O at 1.69–2.47 Å
O ×2 at 0.1677 0.7331 0.4642; neighbours 1 W at 1.69 Å
O ×2 at 0.3428 0.2644 0.2719; neighbours 1 W at 1.83 Å, 1 Sb at 2.07 Å
O ×2 at 0.1280 0.6983 0.9668; neighbours 2 W at 1.99–2.09 Å, 1 Sb at 2.10 Å
O ×2 at 0.4050 0.2513 0.8317; neighbours 2 W at 1.89–2.47 Å, 1 Sb at 2.12 Å
Volume 147.2 Å³ per formula unit, formation energy -1930 kJ/mol